## Relaxed crystal structures (calculated, from a machine-learned potential, ±1.2 kcal/mol per atom)

### MgSi2
Space group P-1 (No. 2), 24 atoms in the conventional cell
Cell: a = 6.204 Å, b = 7.183 Å, c = 9.777 Å, α = 74.89 °, β = 83.87 °, γ = 89.99 °
Mg ×2 at 0.5681 0.7493 0.6445
Mg ×2 at 0.4721 0.6989 0.1459
Mg ×2 at 0.9136 0.1430 0.3732
Mg ×2 at 0.0279 0.1913 0.8867
Si ×2 at 0.3807 0.1326 0.6514
Si ×2 at 0.2648 0.1095 0.1185
Si ×2 at 0.7182 0.5275 0.4185
Si ×2 at 0.8577 0.5787 0.8594
Si ×2 at 0.1097 0.5417 0.3549
Si ×2 at 0.2431 0.5726 0.8824
Si ×2 at 0.7708 0.1335 0.6505
Si ×2 at 0.6626 0.1064 0.1121
Volume 52.3 Å³ per formula unit, formation energy 11 kcal/mol

### H13N3S2O8
Space group Cc (No. 9), 104 atoms in the conventional cell
Cell: a = 15.405 Å, b = 5.679 Å, c = 10.086 Å, β = 100.70 °
H ×4 at 0.9542 0.6473 0.1911
H ×4 at 0.5389 0.8732 0.8222
H ×4 at 0.9863 0.8851 0.2857
H ×4 at 0.5529 0.7244 0.6881
H ×4 at 0.8260 0.6560 0.7713
H ×4 at 0.6705 0.8510 0.2326
H ×4 at 0.7429 0.6524 0.8579
H ×4 at 0.7582 0.8296 0.1573
H ×4 at 0.8459 0.6562 0.9399
H ×4 at 0.6606 0.8803 0.0639
H ×4 at 0.8072 0.8976 0.8569
H ×4 at 0.6808 0.6144 0.1375
H ×4 at 0.9971 0.9399 0.5109
S ×4 at 0.8802 0.2191 0.0432
S ×4 at 0.6103 0.3016 0.9519
N ×4 at 0.5069 0.7660 0.7466
N ×4 at 0.8051 0.7172 0.8555
N ×4 at 0.6924 0.7929 0.1482
O ×4 at 0.8540 0.0178 0.1148
O ×4 at 0.6489 0.4900 0.8829
O ×4 at 0.9832 0.2082 0.0592
O ×4 at 0.5127 0.3349 0.9299
O ×4 at 0.8447 0.2139 0.8995
O ×4 at 0.6451 0.3099 0.0988
O ×4 at 0.8648 0.4432 0.1059
O ×4 at 0.6299 0.0688 0.8988
Volume 216.7 Å³ per formula unit, formation energy -586 kcal/mol

### Sr3Eu
Space group Pm-3m (No. 221), 4 atoms in the conventional cell
Cell: a = 5.977 Å
Sr ×3 at 0.0000 0.5000 0.5000
Eu ×1 at 0.0000 0.0000 0.0000
Volume 213.6 Å³ per formula unit, formation energy 1 kcal/mol
Same arrangement of atoms: Tm3Np, Yb3Cu, Ga3Si, Er3Np

### RbSnF3
Space group R-3 (No. 148), 30 atoms in the conventional cell
Cell: a = 6.766 Å, c = 15.609 Å
Rb ×6 at 0.3333 0.6667 0.7909
Sn ×6 at 0.3333 0.6667 0.0274
F ×18 at 0.1150 0.4169 0.9433
Volume 103.1 Å³ per formula unit, formation energy -306 kcal/mol

### HfPd3
Space group Pm-3m (No. 221), 4 atoms in the conventional cell
Cell: a = 3.948 Å
Hf ×1 at 0.5000 0.5000 0.5000
Pd ×3 at 0.0000 0.0000 0.5000
Volume 61.5 Å³ per formula unit, formation energy -86 kcal/mol
Same arrangement of atoms: CeRh3, TiPt3, TaRu3, ThPt3

### MgCr4O8
Space group P1 (No. 1), 13 atoms in the conventional cell
Cell: a = 4.904 Å, b = 5.098 Å, c = 5.215 Å, α = 74.04 °, β = 80.81 °, γ = 85.82 °
Mg ×1 at 0.9237 0.8131 0.8579
Cr ×1 at 0.4744 0.9959 0.4942
Cr ×1 at 0.9955 0.5030 0.4770
Cr ×1 at 0.5170 0.3062 0.8874
Cr ×1 at 0.0426 0.1880 0.1349
O ×1 at 0.8365 0.4918 0.1731
O ×1 at 0.2799 0.0134 0.8720
O ×1 at 0.1420 0.8691 0.3955
O ×1 at 0.6613 0.6408 0.6724
O ×1 at 0.1695 0.4717 0.8003
O ×1 at 0.7006 0.0259 0.1323
O ×1 at 0.7611 0.1676 0.6300
O ×1 at 0.3154 0.3330 0.2786
Volume 123.7 Å³ per formula unit, formation energy -627 kcal/mol